## Crystal structures (computed, ±3 kJ/mol per atom)

Ca2Al3O8
Space group P1 (No. 1), 52 atoms in the conventional cell
Cell: a = 7.874 Å, b = 7.895 Å, c = 11.781 Å, α = 87.61 °, β = 87.19 °, γ = 70.56 °
Ca ×1 at 0.2856 0.3697 0.4912
Ca ×1 at 0.8475 0.8347 0.9822
Ca ×1 at 0.6429 0.6685 0.5085
Ca ×1 at 0.1308 0.2842 0.9979
Ca ×1 at 0.3293 0.6026 0.8188
Ca ×1 at 0.6224 0.3603 0.1698
Ca ×1 at 0.1243 0.8756 0.3323
Ca ×1 at 0.8577 0.1617 0.6814
Al ×1 at 0.0447 0.7059 0.6179
Al ×1 at 0.6825 0.0678 0.3861
Al ×1 at 0.1980 0.5830 0.1144
Al ×1 at 0.5647 0.1962 0.8753
Al ×1 at 0.9055 0.3212 0.3768
Al ×1 at 0.2819 0.9281 0.6230
Al ×1 at 0.7834 0.4408 0.8820
Al ×1 at 0.4472 0.8337 0.1277
Al ×1 at 0.1858 0.3042 0.7412
Al ×1 at 0.3005 0.2003 0.2586
Al ×1 at 0.8072 0.7068 0.2514
Al ×1 at 0.6711 0.8103 0.7512
O ×1 at 0.3358 0.2649 0.8516
O ×1 at 0.2712 0.3505 0.1438
O ×1 at 0.7347 0.8403 0.3715
O ×1 at 0.8202 0.7297 0.6361
O ×1 at 0.6729 0.7962 0.1351
O ×1 at 0.7309 0.6707 0.8719
O ×1 at 0.2296 0.1596 0.6279
O ×1 at 0.1342 0.2774 0.3637
O ×1 at 0.1914 0.5068 0.6791
O ×1 at 0.4911 0.2106 0.3239
O ×1 at 0.0216 0.7106 0.2044
O ×1 at 0.6972 0.0076 0.8018
O ×1 at 0.7727 0.5052 0.2977
O ×1 at 0.4670 0.7991 0.7017
O ×1 at 0.9838 0.3104 0.8103
O ×1 at 0.3018 0.9926 0.2149
O ×1 at 0.1307 0.6784 0.4756
O ×1 at 0.6640 0.0846 0.5419
O ×1 at 0.1262 0.6022 0.9750
O ×1 at 0.6505 0.1598 0.0163
O ×1 at 0.8604 0.3671 0.5251
O ×1 at 0.3268 0.8412 0.4826
O ×1 at 0.8184 0.3598 0.0237
O ×1 at 0.3858 0.9506 0.9857
O ×1 at 0.0928 0.8806 0.6823
O ×1 at 0.8631 0.1308 0.3326
O ×1 at 0.3915 0.6399 0.1350
O ×1 at 0.6175 0.3816 0.8167
O ×1 at 0.2574 0.8898 0.9378
O ×1 at 0.0942 0.9891 0.9652
O ×1 at 0.5824 0.3923 0.4984
O ×1 at 0.5695 0.2646 0.5832
Volume 172.4 Å³ per formula unit, formation energy -3669 kJ/mol

---

CaAl2O4
Space group P6_3 (No. 173), 42 atoms in the conventional cell
Cell: a = 8.725 Å, c = 8.060 Å
Ca ×2 at 0.0000 0.0000 0.7368
Ca ×2 at 0.6667 0.3333 0.2345
Ca ×2 at 0.6667 0.3333 0.8025
Al ×6 at 0.3413 0.3138 0.5436
Al ×6 at 0.9794 0.6605 0.9374
O ×6 at 0.5830 0.7920 0.9089
O ×6 at 0.4465 0.5452 0.5190
O ×6 at 0.2620 0.8787 0.2412
O ×6 at 0.8867 0.1104 0.0347
Volume 88.6 Å³ per formula unit, formation energy -2332 kJ/mol
Same arrangement of atoms: SrAl2O4

---

CaAl3PSO14
Space group Cm (No. 8), 40 atoms in the conventional cell
Cell: a = 11.539 Å, b = 6.815 Å, c = 6.937 Å, β = 123.06 °
Ca ×2 at 0.5086 0.5000 0.0300
Al ×4 at 0.7536 0.2530 0.0056
Al ×2 at 0.4910 0.5000 0.4815
P ×2 at 0.1837 0.5000 0.2794
S ×2 at 0.8110 0.5000 0.6891
O ×4 at 0.1486 0.6833 0.1324
O ×2 at 0.3297 0.5000 0.4893
O ×4 at 0.8322 0.3240 0.8334
O ×2 at 0.6626 0.5000 0.4926
O ×2 at 0.1048 0.5000 0.4089
O ×2 at 0.9021 0.5000 0.6113
O ×4 at 0.9232 0.8310 0.2411
O ×2 at 0.2551 0.5000 0.9133
O ×4 at 0.0825 0.1136 0.7747
O ×2 at 0.7716 0.5000 0.1301
Volume 228.6 Å³ per formula unit, formation energy -4042 kJ/mol